## Relaxed crystal structures (computed, ±0.05 eV/atom)

Zn3ZrN4
Space group Pmmn (No. 59), 16 atoms in the conventional cell, origin choice 2
Cell: a = 4.420 Å, b = 7.167 Å, c = 6.189 Å
Zr ×2 at 0.7500 0.7500 0.6628; neighbours 5 N at 2.10–2.21 Å
Zn ×4 at 0.2500 0.0016 0.8381; neighbours 5 N at 2.02–2.21 Å
Zn ×2 at 0.2500 0.7500 0.3182; neighbours 5 N at 2.01–2.21 Å
N ×4 at 0.7500 0.4976 0.8348; neighbours 4 Zn at 2.01–2.21 Å, 1 Zr at 2.10 Å
N ×2 at 0.7500 0.7500 0.3224; neighbours 4 Zn at 2.04–2.21 Å, 1 Zr at 2.11 Å
N ×2 at 0.2500 0.7500 0.6617; neighbours 3 Zn at 2.11–2.13 Å, 2 Zr at 2.21 Å
Volume 98.0 Å³ per formula unit, formation energy -0.161 eV/atom

---

Zn4ZrN4
Space group P-1 (No. 2), 18 atoms in the conventional cell
Cell: a = 5.495 Å, b = 5.554 Å, c = 8.187 Å, α = 75.88 °, β = 76.15 °, γ = 65.28 °
Zr ×2 at 0.2259 0.4458 0.8049; neighbours 5 N at 2.08–2.49 Å
Zn ×2 at 0.3251 0.1447 0.2147; neighbours 4 N at 2.01–2.15 Å
Zn ×2 at 0.2342 0.7963 0.0317; neighbours 3 N at 2.02–2.07 Å
Zn ×2 at 0.2353 0.9713 0.5555; neighbours 4 N at 2.03–2.19 Å
Zn ×2 at 0.7362 0.5227 0.5662; neighbours 4 N at 1.98–2.40 Å
N ×2 at 0.0299 0.7215 0.5990; neighbours 5 Zn at 1.98–2.40 Å, 1 Zr at 2.14 Å
N ×2 at 0.1112 0.1988 0.0304; neighbours 3 Zn at 2.02–2.07 Å, 2 Zr at 2.15–2.49 Å
N ×2 at 0.5596 0.5285 0.8101; neighbours 3 Zn at 2.00–2.11 Å, 1 Zr at 2.08 Å
N ×2 at 0.5857 0.8424 0.3569; neighbours 4 Zn at 2.01–2.19 Å, 1 Zr at 2.09 Å
Volume 108.7 Å³ per formula unit, formation energy -0.383 eV/atom

---

Zn3Zr3N
Space group Fd-3m (No. 227), 112 atoms in the conventional cell, origin choice 2
Cell: a = 12.077 Å
Zr ×48 at 0.5613 0.3750 0.3750; neighbours 2 N at 2.26 Å, 6 Zn at 2.89–3.13 Å
Zn ×32 at 0.4561 0.9561 0.2939; neighbours 6 Zn at 2.60–2.77 Å, 6 Zr at 2.89–3.13 Å
Zn ×16 at 0.7500 0.2500 0.5000; neighbours 6 Zn at 2.60 Å, 6 Zr at 3.12 Å
N ×16 at 0.7500 0.7500 0.5000; neighbours 6 Zr at 2.26 Å
Volume 110.1 Å³ per formula unit, formation energy -0.806 eV/atom

---

ZrN
Space group P6_3/mmc (No. 194), 4 atoms in the conventional cell
Cell: a = 3.167 Å, c = 5.470 Å
Zr ×2 at 0.3333 0.6667 0.2500; neighbours 6 N at 2.28 Å
N ×2 at 0.0000 0.0000 0.5000; neighbours 6 Zr at 2.28 Å
Volume 23.8 Å³ per formula unit, formation energy -1.837 eV/atom

---

Zr3N
Space group I4/mmm (No. 139), 8 atoms in the conventional cell
Cell: a = 3.278 Å, c = 13.081 Å
Zr ×4 at 0.5000 0.5000 0.6709; neighbours 1 N at 2.24 Å
Zr ×2 at 0.5000 0.5000 0.0000; neighbours 4 N at 2.32 Å
N ×2 at 0.5000 0.5000 0.5000; neighbours 6 Zr at 2.24–2.32 Å
Volume 70.3 Å³ per formula unit, formation energy -0.924 eV/atom

---

ZrN
Space group Fm-3m (No. 225), 8 atoms in the conventional cell
Cell: a = 4.561 Å
Zr ×4 at 0.5000 0.0000 0.5000; neighbours 6 N at 2.28 Å
N ×4 at 0.0000 0.0000 0.5000; neighbours 6 Zr at 2.28 Å
Volume 23.7 Å³ per formula unit, formation energy -1.887 eV/atom

---

Zr3N4
Space group I-43d (No. 220), 28 atoms in the conventional cell
Cell: a = 6.724 Å
Zr ×12 at 0.7500 0.3750 0.5000; neighbours 8 N at 2.23–2.44 Å
N ×16 at 0.0689 0.5689 0.9311; neighbours 6 Zr at 2.23–2.44 Å
Volume 76.0 Å³ per formula unit, formation energy -1.662 eV/atom

---

Zr3N2
Space group R-3c (No. 167), 30 atoms in the conventional cell
Cell: a = 5.604 Å, c = 15.694 Å
Zr ×18 at 0.0079 0.6667 0.9167; neighbours 4 N at 2.26–2.29 Å
N ×12 at 0.0000 0.0000 0.8382; neighbours 6 Zr at 2.26–2.29 Å
Volume 71.1 Å³ per formula unit, formation energy -1.522 eV/atom


## Relaxed crystal structure (±0.05 eV per atom)

### ZrN
Space group F-43m (No. 216), 8 atoms in the conventional cell
Cell: a = 4.936 Å
Zr ×4 at 0.5000 0.5000 0.5000; neighbours 4 N at 2.14 Å
N ×4 at 0.2500 0.2500 0.2500; neighbours 4 Zr at 2.14 Å
Volume 30.1 Å³ per formula unit, formation energy -2.91 eV per formula unit
Same arrangement of atoms: GdO, GaAs, CoN, ZnO